# Relaxed crystal structures (calculated, machine-learned potential, ±0.03 eV/atom)

Li7Co3Mn2O12
Space group P-1 (No. 2), 24 atoms in the conventional cell
Cell: a = 5.606 Å, b = 5.690 Å, c = 7.427 Å, α = 68.31 °, β = 79.45 °, γ = 60.67 °
Li ×2 at 0.6670 0.5219 0.8175; neighbours 6 O at 1.98–2.23 Å
Li ×2 at 0.1593 0.5089 0.8281; neighbours 6 O at 1.96–2.16 Å
Li ×1 at 0.0000 0.5000 0.5000; neighbours 6 O at 2.07–2.12 Å
Li ×1 at 0.5000 0.5000 0.5000; neighbours 6 O at 2.08–2.12 Å
Li ×1 at 0.5000 0.0000 0.5000; neighbours 6 O at 1.99–2.03 Å
Mn ×2 at 0.1740 0.9997 0.8267; neighbours 6 O at 1.84–1.95 Å
Co ×2 at 0.6665 0.0008 0.8312; neighbours 6 O at 1.88–1.96 Å
Co ×1 at 0.0000 0.0000 0.5000; neighbours 6 O at 1.91–1.93 Å
O ×2 at 0.8471 0.2223 0.6727; neighbours 1 Mn at 1.92 Å, 2 Co at 1.93 Å, 3 Li at 2.07 Å
O ×2 at 0.3359 0.2294 0.6852; neighbours 1 Mn at 1.85 Å, 1 Co at 1.91 Å, 4 Li at 1.99–2.11 Å
O ×2 at 0.5138 0.2185 0.0116; neighbours 1 Mn at 1.89 Å, 2 Co at 1.92–1.96 Å, 3 Li at 2.07–2.23 Å
O ×2 at 0.0103 0.2186 0.0058; neighbours 1 Co at 1.94 Å, 2 Mn at 1.95 Å, 3 Li at 2.09–2.14 Å
O ×2 at 0.1695 0.2231 0.3321; neighbours 2 Co at 1.88–1.91 Å, 4 Li at 1.96–2.12 Å
O ×2 at 0.6895 0.2274 0.3287; neighbours 1 Mn at 1.84 Å, 1 Co at 1.93 Å, 4 Li at 1.98–2.12 Å
Volume 191.9 Å³ per formula unit, formation energy -1.955 eV/atom

---

Mg2In3WS8
Space group R-3m (No. 166), 42 atoms in the conventional cell
Cell: a = 7.503 Å, c = 18.471 Å
Mg ×6 at 0.6667 0.3333 0.2076; neighbours 4 S at 2.43–2.46 Å
In ×9 at 0.6667 0.8333 0.3333; neighbours 6 S at 2.58–2.61 Å
W ×3 at 0.0000 0.0000 0.5000; neighbours 6 S at 2.50 Å
S ×18 at 0.0276 0.5138 0.2484; neighbours 1 Mg at 2.46 Å, 1 W at 2.50 Å, 2 In at 2.61 Å
S ×6 at 0.0000 0.0000 0.2571; neighbours 1 Mg at 2.43 Å, 3 In at 2.58 Å
Volume 300.2 Å³ per formula unit, formation energy -0.916 eV/atom
Same arrangement of atoms: Mg2LaV3S8, Mg2Dy3TiS8, Mg2Sc3TiS8, Li2Co3SbO8


# Relaxed crystal structures (±0.05 eV per atom)

### Tl4MgW2O8
Space group P1 (No. 1), 15 atoms in the conventional cell
Cell: a = 5.654 Å, b = 7.186 Å, c = 7.643 Å, α = 83.95 °, β = 70.44 °, γ = 89.49 °
Mg ×1 at 0.3128 0.3230 0.6580; neighbours 4 O at 1.99–2.14 Å
Tl ×1 at 0.4569 0.2952 0.0306; neighbours 1 O at 2.63 Å
Tl ×1 at 0.5965 0.8221 0.7869; neighbours 4 O at 2.46–2.89 Å
Tl ×1 at 0.9535 0.5006 0.0213; neighbours 1 O at 2.55 Å
Tl ×1 at 0.9173 0.9631 0.1038; neighbours 3 O at 2.53–2.92 Å
W ×1 at 0.2161 0.7485 0.4649; neighbours 4 O at 1.76–1.84 Å
W ×1 at 0.8470 0.2871 0.5303; neighbours 5 O at 1.78–2.33 Å
O ×1 at 0.5771 0.1332 0.5808; neighbours 1 W at 1.80 Å, 1 Mg at 2.00 Å, 1 Tl at 2.62 Å
O ×1 at 0.0071 0.2781 0.2869; neighbours 1 W at 1.78 Å, 3 Tl at 2.55–2.92 Å
O ×1 at 0.9939 0.1860 0.6926; neighbours 1 W at 1.80 Å, 1 Mg at 1.99 Å
O ×1 at 0.9420 0.8486 0.4389; neighbours 1 W at 1.76 Å, 2 Tl at 2.65–2.71 Å
O ×1 at 0.2339 0.8023 0.6803; neighbours 1 W at 1.77 Å, 1 Tl at 2.46 Å
O ×1 at 0.4747 0.8361 0.2710; neighbours 1 W at 1.76 Å, 1 Tl at 2.53 Å
O ×1 at 0.6519 0.4846 0.6026; neighbours 1 W at 1.81 Å, 1 Mg at 2.14 Å, 1 Tl at 2.89 Å
O ×1 at 0.1838 0.4917 0.4865; neighbours 2 W at 1.84–2.33 Å, 1 Mg at 2.00 Å
Volume 290.8 Å³ per formula unit, formation energy -23.60 eV per formula unit

---

### MgCeZn2
Space group Fm-3m (No. 225), 16 atoms in the conventional cell
Cell: a = 6.960 Å
Ce ×4 at 0.5000 0.0000 0.0000; neighbours 8 Zn at 3.01 Å, 6 Mg at 3.48 Å, 12 Ce at 4.92 Å
Mg ×4 at 0.0000 0.0000 0.0000; neighbours 8 Zn at 3.01 Å, 6 Ce at 3.48 Å
Zn ×8 at 0.7500 0.7500 0.7500; neighbours 4 Ce at 3.01 Å, 4 Mg at 3.01 Å
Volume 84.3 Å³ per formula unit, formation energy -1.35 eV per formula unit

---

### CaVSi4O11
Space group Pna2_1 (No. 33), 68 atoms in the conventional cell
Cell: a = 9.516 Å, b = 12.005 Å, c = 8.945 Å
Ca ×4 at 0.2202 0.5891 0.1986; neighbours 7 O at 2.28–3.02 Å
V ×4 at 0.9700 0.4865 0.0004; neighbours 5 O at 1.59–2.01 Å
Si ×4 at 0.2574 0.3331 0.0343; neighbours 4 O at 1.60–1.64 Å
Si ×4 at 0.0255 0.2399 0.5349; neighbours 4 O at 1.58–1.66 Å
Si ×4 at 0.0165 0.2364 0.8714; neighbours 4 O at 1.59–1.65 Å
Si ×4 at 0.7313 0.6651 0.8735; neighbours 4 O at 1.60–1.64 Å
O ×4 at 0.1738 0.4484 0.0318; neighbours 1 Si at 1.60 Å, 1 V at 2.01 Å, 1 Ca at 2.30 Å
O ×4 at 0.9606 0.3612 0.5419; neighbours 1 Si at 1.58 Å, 1 V at 1.98 Å, 1 Ca at 2.30 Å
O ×4 at 0.9518 0.3583 0.8620; neighbours 1 Si at 1.59 Å, 1 V at 1.98 Å, 1 Ca at 2.28 Å
O ×4 at 0.8110 0.5479 0.8782; neighbours 1 Si at 1.60 Å, 1 V at 2.01 Å, 1 Ca at 2.32 Å
O ×4 at 0.4084 0.3476 0.9515; neighbours 2 Si at 1.61–1.63 Å
O ×4 at 0.5759 0.6552 0.9470; neighbours 2 Si at 1.61–1.62 Å
O ×4 at 0.1703 0.2343 0.9488; neighbours 2 Si at 1.62–1.64 Å, 1 Ca at 3.02 Å
O ×4 at 0.1840 0.2388 0.4682; neighbours 2 Si at 1.62–1.64 Å, 1 Ca at 2.88 Å
O ×4 at 0.7122 0.7065 0.7035; neighbours 2 Si at 1.61 Å
O ×4 at 0.0500 0.1858 0.7032; neighbours 2 Si at 1.65 Å, 1 Ca at 2.48 Å
O ×4 at 0.0970 0.5503 0.6549; neighbours 1 V at 1.59 Å
Volume 255.5 Å³ per formula unit, formation energy -52.49 eV per formula unit